Crystal structures (calculated, ±0.03 eV per atom)

Li2Ni3P4O14
Space group P-1 (No. 2), 46 atoms in the conventional cell
Cell: a = 5.150 Å, b = 6.305 Å, c = 15.543 Å, α = 81.76 °, β = 82.38 °, γ = 72.19 °
Li ×2 at 0.6484 0.3028 0.8748
Li ×2 at 0.0608 0.2235 0.9809
Ni ×2 at 0.2240 0.9567 0.3317
Ni ×2 at 0.2024 0.2829 0.5933
Ni ×2 at 0.0568 0.6420 0.8157
P ×2 at 0.1922 0.1120 0.7937
P ×2 at 0.3001 0.7847 0.5415
P ×2 at 0.3550 0.4192 0.3203
P ×2 at 0.5326 0.2398 0.0717
O ×2 at 0.5777 0.0269 0.1444
O ×2 at 0.4046 0.8494 0.4480
O ×2 at 0.3849 0.5658 0.7302
O ×2 at 0.0064 0.0200 0.2120
O ×2 at 0.1247 0.9882 0.5865
O ×2 at 0.7063 0.1486 0.9907
O ×2 at 0.3664 0.5838 0.8982
O ×2 at 0.6382 0.8464 0.2903
O ×2 at 0.2067 0.2805 0.2840
O ×2 at 0.9601 0.6833 0.1581
O ×2 at 0.4174 0.2978 0.4150
O ×2 at 0.2251 0.3131 0.0679
O ×2 at 0.8320 0.3992 0.4492
O ×2 at 0.1622 0.6516 0.3358
Volume 236.7 Å³ per formula unit, formation energy -52.18 eV per formula unit

LiNi2P3O12
Space group P2_1/c (No. 14), 72 atoms in the conventional cell
Cell: a = 7.885 Å, b = 8.293 Å, c = 13.546 Å, β = 124.54 °
Li ×4 at 0.4930 0.6977 0.8296
Ni ×4 at 0.3654 0.5240 0.6167
Ni ×4 at 0.8658 0.0313 0.6141
P ×4 at 0.0347 0.2517 0.0051
P ×4 at 0.5307 0.8707 0.6401
P ×4 at 0.7609 0.1173 0.1482
O ×4 at 0.9587 0.0200 0.2206
O ×4 at 0.7470 0.8185 0.9407
O ×4 at 0.3117 0.5650 0.0487
O ×4 at 0.0050 0.8763 0.5883
O ×4 at 0.0435 0.3175 0.1157
O ×4 at 0.1183 0.8826 0.0637
O ×4 at 0.4829 0.2908 0.3081
O ×4 at 0.6470 0.4170 0.5155
O ×4 at 0.3301 0.3700 0.9040
O ×4 at 0.6267 0.9901 0.7459
O ×4 at 0.2334 0.6961 0.8378
O ×4 at 0.6166 0.0807 0.1897
Volume 182.4 Å³ per formula unit, formation energy -32.18 eV per formula unit

LiNiP4O12
Space group P2_1 (No. 4), 36 atoms in the conventional cell
Cell: a = 4.986 Å, b = 12.964 Å, c = 7.038 Å, β = 100.32 °
Li ×2 at 0.4059 0.0514 0.8894
Ni ×2 at 0.5096 0.2216 0.5880
P ×2 at 0.9903 0.0844 0.5171
P ×2 at 0.0029 0.3693 0.6149
P ×2 at 0.8582 0.6835 0.8128
P ×2 at 0.7707 0.3323 0.9605
O ×2 at 0.9895 0.2901 0.1358
O ×2 at 0.9380 0.1267 0.3038
O ×2 at 0.0368 0.8871 0.1700
O ×2 at 0.8302 0.6234 0.9832
O ×2 at 0.8949 0.4725 0.5087
O ×2 at 0.7711 0.6374 0.3571
O ×2 at 0.8080 0.2880 0.5239
O ×2 at 0.7331 0.0823 0.5931
O ×2 at 0.7078 0.8544 0.3998
O ×2 at 0.6416 0.2376 0.8541
O ×2 at 0.5982 0.7068 0.6750
O ×2 at 0.6041 0.4105 0.0339
Volume 223.8 Å³ per formula unit, formation energy -39.75 eV per formula unit

LiNiP4O12
Space group P2_1/c (No. 14), 72 atoms in the conventional cell
Cell: a = 7.577 Å, b = 12.372 Å, c = 11.772 Å, β = 129.24 °
Li ×4 at 0.8056 0.8010 0.5165
Ni ×4 at 0.3847 0.7307 0.9997
P ×4 at 0.3295 0.0686 0.7664
P ×4 at 0.8583 0.6358 0.2858
P ×4 at 0.9392 0.4114 0.2620
P ×4 at 0.5246 0.3397 0.7168
O ×4 at 0.2693 0.3267 0.6538
O ×4 at 0.7342 0.3963 0.1002
O ×4 at 0.8735 0.9706 0.2364
O ×4 at 0.4585 0.7650 0.8750
O ×4 at 0.4751 0.1438 0.8925
O ×4 at 0.7000 0.6531 0.1236
O ×4 at 0.2465 0.0969 0.6195
O ×4 at 0.6841 0.3207 0.8788
O ×4 at 0.4731 0.9593 0.8246
O ×4 at 0.8740 0.5091 0.3166
O ×4 at 0.0847 0.6859 0.3761
O ×4 at 0.9766 0.8202 0.1384
Volume 213.6 Å³ per formula unit, formation energy -39.53 eV per formula unit